# Relaxed crystal structure (computed, from a machine-learned potential, ±0.03 eV per atom)

Bi4N2Se3
Space group Pnnm (No. 58), 18 atoms in the conventional cell
Cell: a = 7.019 Å, b = 15.591 Å, c = 3.970 Å
Bi ×4 at 0.7055 0.4332 0.5000
Bi ×4 at 0.7766 0.1478 0.5000
Se ×2 at 0.5000 0.0000 0.5000
Se ×4 at 0.8511 0.7867 0.5000
N ×4 at 0.6183 0.5746 0.5000
Volume 217.2 Å³ per formula unit, formation energy 2.21 eV per formula unit